Polymorphs of KMg14CeO16 (calculated, from a machine-learned potential, ±20 kJ/mol)

A) P4/mmm, 331.8 Å³ per formula unit, relative energy 0.0 kJ/mol; a = 8.663 Å, c = 4.422 Å
   K: 6 O at 2.21–2.36 Å
   Ce: 6 O at 2.21–2.29 Å
   Mg: 6 O at 1.97–2.33 Å
   O: 4 to 6 Mg at 1.97–2.33 Å, 0 to 2 K at 2.21–2.36 Å, 0 to 2 Ce at 2.21–2.29 Å
B) Pmmm, 335.3 Å³ per formula unit, relative energy 73.9 kJ/mol; a = 4.409 Å, b = 8.618 Å, c = 8.823 Å
   K: 6 O at 2.20–2.38 Å
   Ce: 6 O at 2.17–2.33 Å
   Mg: 6 O at 1.93–2.38 Å
   O: 4 to 6 Mg at 1.93–2.38 Å, 0 to 2 K at 2.20–2.38 Å, 0 to 2 Ce at 2.17–2.33 Å

* * *

Polymorphs of KMg14Cr (±10 kJ/mol)

a) Amm2, 380.2 Å³ per formula unit, relative energy 8.4 kJ/mol
   K: 2 Cr at 3.23 Å, 10 Mg at 3.23–3.32 Å
   Mg: 8 to 12 Mg at 3.09–3.33 Å, 0 to 2 Cr at 3.10–3.38 Å, 0 to 2 K at 3.23–3.32 Å
   Cr: 10 Mg at 3.10–3.38 Å, 2 K at 3.23 Å

b) P-6m2, 380.3 Å³ per formula unit, relative energy 0.0 kJ/mol
   K: 12 Mg at 3.24–3.37 Å
   Mg: 10 to 12 Mg at 3.07–3.35 Å, 0 to 2 K at 3.24–3.37 Å, 0 to 2 Cr at 3.07–3.24 Å
   Cr: 12 Mg at 3.07–3.24 Å